## Crystal structures (computed, machine-learned potential, ±0.05 eV per atom)

Tl2CoH8P4O16
Space group P-1 (No. 2), 31 atoms in the conventional cell
Cell: a = 6.926 Å, b = 7.356 Å, c = 7.669 Å, α = 80.81 °, β = 71.31 °, γ = 84.66 °
Tl ×2 at 0.1018 0.7225 0.7985; neighbours 6 O at 2.80–3.08 Å
Co ×1 at 0.5000 0.5000 0.0000; neighbours 6 O at 2.08 Å
P ×2 at 0.3428 0.2727 0.7360; neighbours 4 O at 1.49–1.60 Å
P ×2 at 0.7571 0.1945 0.7428; neighbours 4 O at 1.50–1.61 Å
H ×2 at 0.2646 0.0410 0.9539; neighbours 1 O at 1.01 Å
H ×2 at 0.6201 0.6857 0.6508; neighbours 1 O at 0.98 Å
H ×2 at 0.0666 0.2678 0.5770; neighbours 1 O at 1.01 Å
H ×2 at 0.6132 0.8226 0.7917; neighbours 1 O at 0.98 Å
O ×2 at 0.5516 0.7137 0.7772; neighbours 2 H at 0.98 Å, 1 Co at 2.09 Å, 1 Tl at 3.06 Å
O ×2 at 0.3083 0.3917 0.8861; neighbours 1 P at 1.50 Å, 1 Co at 2.08 Å, 1 Tl at 2.80 Å
O ×2 at 0.2538 0.0793 0.8247; neighbours 1 H at 1.01 Å, 1 P at 1.57 Å, 1 Tl at 2.98 Å
O ×2 at 0.2617 0.3479 0.5794; neighbours 1 P at 1.49 Å
O ×2 at 0.5826 0.2373 0.6432; neighbours 2 P at 1.60 Å
O ×2 at 0.7507 0.3402 0.8606; neighbours 1 P at 1.50 Å, 1 Co at 2.09 Å, 1 Tl at 3.06 Å
O ×2 at 0.9473 0.2072 0.5658; neighbours 1 H at 1.01 Å, 1 P at 1.56 Å, 1 Tl at 2.88 Å
O ×2 at 0.7331 0.0006 0.8422; neighbours 1 P at 1.50 Å, 1 Tl at 3.08 Å
Volume 365.0 Å³ per formula unit, formation energy -55.09 eV per formula unit

Ca3SnSi2O9
Space group P2_1/c (No. 14), 60 atoms in the conventional cell
Cell: a = 7.309 Å, b = 10.021 Å, c = 10.384 Å, β = 91.25 °
Ca ×4 at 0.6367 0.9203 0.1102; neighbours 8 O at 2.33–3.04 Å
Ca ×4 at 0.1183 0.3360 0.0834; neighbours 7 O at 2.31–2.75 Å
Ca ×4 at 0.6285 0.3067 0.0970; neighbours 7 O at 2.32–2.67 Å
Si ×4 at 0.4003 0.1372 0.3041; neighbours 4 O at 1.60–1.66 Å
Si ×4 at 0.8324 0.1248 0.3146; neighbours 4 O at 1.59–1.65 Å
Sn ×4 at 0.1191 0.5588 0.6171; neighbours 6 O at 1.99–2.13 Å
O ×4 at 0.6615 0.3900 0.4821; neighbours 1 Sn at 1.99 Å, 3 Ca at 2.32–2.38 Å
O ×4 at 0.0893 0.1166 0.0094; neighbours 2 Sn at 2.07–2.09 Å, 2 Ca at 2.34–2.41 Å
O ×4 at 0.3803 0.1689 0.4541; neighbours 1 Si at 1.60 Å, 3 Ca at 2.33–2.61 Å
O ×4 at 0.3017 0.9996 0.2614; neighbours 1 Si at 1.61 Å, 1 Sn at 2.07 Å, 2 Ca at 2.48–3.04 Å
O ×4 at 0.1456 0.8953 0.5337; neighbours 1 Si at 1.59 Å, 3 Ca at 2.33–2.75 Å
O ×4 at 0.3546 0.2316 0.7198; neighbours 1 Si at 1.61 Å, 3 Ca at 2.31–2.43 Å
O ×4 at 0.1032 0.7695 0.2375; neighbours 1 Si at 1.62 Å, 1 Sn at 2.13 Å, 2 Ca at 2.58–2.61 Å
O ×4 at 0.6164 0.3926 0.7678; neighbours 2 Si at 1.65 Å, 2 Ca at 2.50–2.67 Å
O ×4 at 0.0841 0.0023 0.7604; neighbours 1 Si at 1.62 Å, 1 Sn at 2.06 Å, 2 Ca at 2.47–2.54 Å
Volume 190.1 Å³ per formula unit, formation energy -47.36 eV per formula unit